## Crystal structure (computed, ±0.05 eV/atom)

HoRuB4
Space group Pbam (No. 55), 24 atoms in the conventional cell
Cell: a = 5.920 Å, b = 11.452 Å, c = 3.521 Å
Ho ×4; neighbours 14 B at 2.61–2.75 Å, 4 Ru at 2.95–3.10 Å, 5 Ho at 3.52–3.76 Å
B ×4; neighbours 3 B at 1.74–1.86 Å, 2 Ru at 2.31 Å, 4 Ho at 2.68–2.75 Å
B ×4; neighbours 3 B at 1.78–1.86 Å, 2 Ru at 2.24 Å, 4 Ho at 2.70–2.75 Å
B ×4; neighbours 3 B at 1.73–1.83 Å, 2 Ru at 2.32 Å, 4 Ho at 2.71 Å
B ×4; neighbours 3 B at 1.71–1.74 Å, 4 Ru at 2.37 Å, 2 Ho at 2.61 Å
Ru ×4; neighbours 10 B at 2.24–2.38 Å, 3 Ru at 2.69–3.52 Å, 4 Ho at 2.95–3.10 Å
Volume 59.7 Å³ per formula unit, formation energy -0.678 eV/atom

* * *

## Crystal structures (±1.2 kcal/mol per atom)

HoRu2Ge2
Space group I4/mmm (No. 139), 10 atoms in the conventional cell
Cell: a = 4.219 Å, c = 9.710 Å
Ho ×2 at 0.0000 0.0000 0.0000; neighbours 8 Ru at 3.22 Å, 10 Ge at 3.24–3.59 Å, 4 Ho at 4.22 Å
Ge ×4 at 0.5000 0.5000 0.1299; neighbours 4 Ru at 2.41 Å, 1 Ge at 2.52 Å, 5 Ho at 3.24–3.59 Å
Ru ×4 at 0.5000 0.0000 0.2500; neighbours 4 Ge at 2.41 Å, 4 Ru at 2.98 Å, 4 Ho at 3.22 Å
Volume 86.4 Å³ per formula unit, formation energy -79 kcal/mol
Same arrangement of atoms: SrPd2P2, NdPd2Si2, TmRu2Si2, YFe2Si2

---

Mg3Cr3As4O16
Space group P2_1/c (No. 14), 52 atoms in the conventional cell
Cell: a = 8.562 Å, b = 5.135 Å, c = 15.831 Å, β = 112.55 °
Mg ×4 at 0.1947 0.5453 0.7128; neighbours 5 O at 1.92–2.24 Å
Mg ×2 at 0.5000 0.5000 0.0000; neighbours 6 O at 1.98–2.20 Å
Cr ×4 at 0.2940 0.4959 0.1224; neighbours 5 O at 2.00–2.18 Å
Cr ×2 at 0.0000 0.0000 0.0000; neighbours 4 O at 2.00 Å
As ×4 at 0.4628 0.9907 0.8524; neighbours 4 O at 1.64–1.71 Å
As ×4 at 0.0823 0.4952 0.8938; neighbours 4 O at 1.63–1.74 Å
O ×4 at 0.6847 0.4052 0.7516; neighbours 1 As at 1.70 Å, 1 Cr at 2.00 Å, 1 Mg at 2.09 Å
O ×4 at 0.7467 0.9410 0.5109; neighbours 1 As at 1.67 Å, 1 Cr at 2.02 Å, 1 Mg at 2.07 Å
O ×4 at 0.1038 0.4191 0.7987; neighbours 1 As at 1.63 Å, 1 Mg at 1.92 Å
O ×4 at 0.3467 0.4045 0.6514; neighbours 1 As at 1.71 Å, 1 Mg at 2.03 Å, 1 Cr at 2.12 Å
O ×4 at 0.9905 0.7136 0.3922; neighbours 1 As at 1.69 Å, 1 Cr at 2.00 Å, 1 Mg at 2.24 Å
O ×4 at 0.4150 0.6818 0.4265; neighbours 1 As at 1.64 Å, 1 Mg at 1.98 Å
O ×4 at 0.9330 0.2829 0.9044; neighbours 1 As at 1.74 Å, 2 Cr at 2.02–2.15 Å, 1 Mg at 2.14 Å
O ×4 at 0.5269 0.6855 0.1298; neighbours 1 As at 1.68 Å, 1 Cr at 2.18 Å, 1 Mg at 2.20 Å
Volume 321.4 Å³ per formula unit, formation energy -1212 kcal/mol

---

LiMg14CO16
Space group P1 (No. 1), 32 atoms in the conventional cell
Cell: a = 4.142 Å, b = 8.412 Å, c = 8.439 Å, α = 89.49 °, β = 89.53 °, γ = 89.68 °
Li ×1 at 0.9992 0.0165 0.9923; neighbours 5 O at 1.87–2.25 Å
Mg ×1 at 0.0008 0.0042 0.5025; neighbours 6 O at 2.04–2.19 Å
Mg ×1 at 0.0024 0.4964 0.5082; neighbours 6 O at 1.93–2.51 Å
Mg ×1 at 0.4936 0.2362 0.9983; neighbours 6 O at 2.06–2.36 Å
Mg ×1 at 0.5102 0.7592 0.0004; neighbours 6 O at 1.95–2.14 Å
Mg ×1 at 0.5000 0.2481 0.4978; neighbours 6 O at 2.07–2.13 Å
Mg ×1 at 0.5019 0.7509 0.5001; neighbours 6 O at 2.07–2.15 Å
Mg ×1 at 0.5023 0.0005 0.2436; neighbours 6 O at 2.06–2.16 Å
Mg ×1 at 0.5144 0.4982 0.2497; neighbours 6 O at 2.01–2.12 Å
Mg ×1 at 0.4986 0.9985 0.7556; neighbours 6 O at 2.06–2.16 Å
Mg ×1 at 0.4936 0.4973 0.7539; neighbours 6 O at 2.06–2.24 Å
Mg ×1 at 0.0006 0.2375 0.2350; neighbours 6 O at 1.99–2.32 Å
Mg ×1 at 0.0032 0.7658 0.2588; neighbours 6 O at 1.96–2.17 Å
Mg ×1 at 0.9962 0.2531 0.7627; neighbours 6 O at 2.00–2.31 Å
Mg ×1 at 0.0001 0.7439 0.7452; neighbours 6 O at 2.06–2.28 Å
C ×1 at 0.0785 0.5472 0.0491; neighbours 3 O at 1.37–1.42 Å
O ×1 at 0.0022 0.9983 0.2579; neighbours 5 Mg at 1.96–2.08 Å, 1 Li at 2.25 Å
O ×1 at 0.0105 0.5128 0.2114; neighbours 1 C at 1.42 Å, 5 Mg at 2.08–2.51 Å
O ×1 at 0.9991 0.9923 0.7437; neighbours 5 Mg at 2.04–2.20 Å, 1 Li at 2.11 Å
O ×1 at 0.9931 0.4997 0.7367; neighbours 5 Mg at 1.93–2.08 Å
O ×1 at 0.5013 0.2546 0.2452; neighbours 6 Mg at 2.05–2.14 Å
O ×1 at 0.5044 0.7476 0.2482; neighbours 6 Mg at 2.08–2.13 Å
O ×1 at 0.4965 0.2519 0.7503; neighbours 6 Mg at 2.06–2.13 Å
O ×1 at 0.5005 0.7440 0.7550; neighbours 6 Mg at 2.07–2.15 Å
O ×1 at 0.5010 0.9906 0.0002; neighbours 4 Mg at 1.95–2.07 Å, 2 Li at 2.08 Å
O ×1 at 0.3927 0.5125 0.0121; neighbours 1 C at 1.37 Å, 4 Mg at 2.07–2.36 Å
O ×1 at 0.5008 0.9990 0.4995; neighbours 6 Mg at 2.07–2.16 Å
O ×1 at 0.5029 0.5002 0.4880; neighbours 6 Mg at 2.01–2.24 Å
O ×1 at 0.9920 0.2383 0.9994; neighbours 1 Li at 1.87 Å, 4 Mg at 1.99–2.08 Å
O ×1 at 0.0052 0.7058 0.0134; neighbours 1 C at 1.40 Å, 4 Mg at 2.10–2.28 Å
O ×1 at 0.0002 0.2550 0.4894; neighbours 6 Mg at 2.04–2.31 Å
O ×1 at 0.0020 0.7441 0.4965; neighbours 6 Mg at 2.01–2.19 Å
Volume 294.0 Å³ per formula unit, formation energy -2082 kcal/mol

---

Mg14NiSnO16
Space group P4/mmm (No. 123), 32 atoms in the conventional cell
Cell: a = 8.523 Å, c = 4.275 Å
Mg ×2 at 0.0000 0.5000 0.0000; neighbours 6 O at 1.97–2.14 Å
Mg ×4 at 0.0000 0.2466 0.5000; neighbours 6 O at 2.10–2.16 Å
Mg ×4 at 0.5000 0.2391 0.5000; neighbours 6 O at 2.04–2.22 Å
Mg ×4 at 0.2436 0.2436 0.0000; neighbours 6 O at 2.08–2.19 Å
Ni ×1 at 0.0000 0.0000 0.0000; neighbours 6 O at 2.12 Å
Sn ×1 at 0.5000 0.5000 0.0000; neighbours 6 O at 2.14–2.29 Å
O ×4 at 0.2491 0.0000 0.0000; neighbours 5 Mg at 2.08–2.14 Å, 1 Ni at 2.12 Å
O ×4 at 0.2307 0.5000 0.0000; neighbours 5 Mg at 1.97–2.19 Å, 1 Sn at 2.29 Å
O ×4 at 0.2501 0.2501 0.5000; neighbours 6 Mg at 2.13 Å
O ×1 at 0.0000 0.0000 0.5000; neighbours 4 Mg at 2.10 Å, 2 Ni at 2.14 Å
O ×2 at 0.0000 0.5000 0.5000; neighbours 6 Mg at 2.04–2.16 Å
O ×1 at 0.5000 0.5000 0.5000; neighbours 2 Sn at 2.14 Å, 4 Mg at 2.22 Å
Volume 310.5 Å³ per formula unit, formation energy -2050 kcal/mol
Same arrangement of atoms: Mg14ZnTiO16, Mg14YHfO16, Mg14CoSnO16, Mg14CoBiO16

* * *

### HoRuB2
Space group Pnma (No. 62), 16 atoms in the conventional cell
Cell: a = 5.854 Å, b = 5.268 Å, c = 6.303 Å
Ho ×4 at 0.5112 0.2500 0.1632
B ×8 at 0.8680 0.0833 0.9626
Ru ×4 at 0.6828 0.2500 0.6836
Volume 48.6 Å³ per formula unit, formation energy -59 kcal/mol

---

### CrN2
Space group P-1 (No. 2), 66 atoms in the conventional cell
Cell: a = 8.052 Å, b = 8.278 Å, c = 16.664 Å, α = 101.48 °, β = 98.61 °, γ = 103.07 °
Cr ×2 at 0.9899 0.9110 0.8551
Cr ×2 at 0.9797 0.9660 0.7086
Cr ×2 at 0.6655 0.4057 0.3082
Cr ×2 at 0.7611 0.7065 0.5104
Cr ×2 at 0.6308 0.2902 0.4793
Cr ×2 at 0.6070 0.8281 0.8764
Cr ×2 at 0.5840 0.9547 0.0770
Cr ×2 at 0.9042 0.6344 0.6516
Cr ×2 at 0.6885 0.8803 0.3981
Cr ×2 at 0.5699 0.4429 0.7395
Cr ×2 at 0.4461 0.7997 0.1879
N ×2 at 0.8166 0.8359 0.9068
N ×2 at 0.7859 0.0616 0.0881
N ×2 at 0.6767 0.3973 0.8433
N ×2 at 0.5645 0.7594 0.4756
N ×2 at 0.5881 0.0086 0.8433
N ×2 at 0.1513 0.0464 0.6780
N ×2 at 0.9009 0.4051 0.3401
N ×2 at 0.4910 0.6410 0.7862
N ×2 at 0.6123 0.7982 0.1282
N ×2 at 0.8920 0.8102 0.4619
N ×2 at 0.7901 0.1972 0.6224
N ×2 at 0.9787 0.0843 0.8236
N ×2 at 0.0225 0.2234 0.2365
N ×2 at 0.3415 0.3992 0.6560
N ×2 at 0.1429 0.8670 0.3367
N ×2 at 0.8351 0.8151 0.6173
N ×2 at 0.5658 0.2968 0.3827
N ×2 at 0.5116 0.8478 0.9606
N ×2 at 0.7739 0.4919 0.5344
N ×2 at 0.6856 0.0718 0.4439
N ×2 at 0.7320 0.4984 0.6964
N ×2 at 0.5173 0.8099 0.2921
Volume 47.2 Å³ per formula unit, formation energy 27 kcal/mol

---

### Ca12Co7ScO24
Space group C2 (No. 5), 88 atoms in the conventional cell
Cell: a = 8.674 Å, b = 9.052 Å, c = 12.531 Å, β = 93.55 °
Ca ×2 at 0.5000 0.6207 0.5000
Ca ×2 at 0.5000 0.6195 0.0000
Ca ×4 at 0.6858 0.0642 0.3143
Ca ×4 at 0.6849 0.0655 0.8156
Ca ×4 at 0.3155 0.9335 0.4332
Ca ×4 at 0.3158 0.9348 0.9354
Ca ×4 at 0.4983 0.3814 0.2466
Sc ×2 at 0.5000 0.2499 0.5000
Co ×4 at 0.7480 0.7498 0.3735
Co ×4 at 0.2504 0.2502 0.8758
Co ×2 at 0.5000 0.2496 0.0000
Co ×4 at 0.4986 0.7500 0.2493
O ×4 at 0.8736 0.9168 0.4186
O ×4 at 0.8758 0.9143 0.9217
O ×4 at 0.4396 0.1487 0.3518
O ×4 at 0.4414 0.1515 0.8580
O ×4 at 0.2725 0.1833 0.5200
O ×4 at 0.2762 0.1858 0.0205
O ×4 at 0.2756 0.8146 0.2694
O ×4 at 0.2788 0.8154 0.7707
O ×4 at 0.4417 0.8488 0.6064
O ×4 at 0.4407 0.8490 0.1060
O ×4 at 0.8749 0.0861 0.1700
O ×4 at 0.8774 0.0861 0.6724
Volume 491.0 Å³ per formula unit, formation energy -2587 kcal/mol